Relaxed crystal structure (computed, ±5 kJ/mol per atom)

### PrAg
Space group Pm-3m (No. 221), 2 atoms in the conventional cell
Cell: a = 3.713 Å
Pr ×1 at 0.0000 0.0000 0.0000
Ag ×1 at 0.5000 0.5000 0.5000
Volume 51.2 Å³ per formula unit, formation energy -43 kJ/mol
Same arrangement of atoms: OsSi, MgEu, SmCd, PrTe